# Relaxed crystal structures (calculated, machine-learned potential, ±1.2 kcal/mol per atom)

NbFe
Space group R-3m (No. 166), 78 atoms in the conventional cell
Cell: a = 4.918 Å, c = 53.806 Å
Nb ×6 at 0.3333 0.6667 0.4921
Nb ×6 at 0.6667 0.3333 0.6589
Nb ×6 at 0.3333 0.6667 0.4401
Nb ×6 at 0.6667 0.3333 0.6080
Nb ×6 at 0.0000 0.0000 0.4156
Nb ×6 at 0.3333 0.6667 0.5844
Nb ×3 at 0.0000 0.0000 0.5000
Fe ×18 at 0.3324 0.1662 0.3703
Fe ×18 at 0.6599 0.8299 0.5393
Fe ×3 at 0.3333 0.6667 0.6667
Volume 28.9 Å³ per formula unit, formation energy -5 kcal/mol

---

V3H2O8
Space group P2_1/c (No. 14), 52 atoms in the conventional cell
Cell: a = 3.645 Å, b = 9.153 Å, c = 16.555 Å, β = 90.01 °
V ×4 at 0.7500 0.1226 0.4546
V ×4 at 0.7500 0.0698 0.6522
V ×4 at 0.7501 0.0896 0.0531
H ×4 at 0.4614 0.3244 0.7667
H ×4 at 0.9620 0.8261 0.7345
O ×4 at 0.7500 0.9274 0.5389
O ×4 at 0.7499 0.2755 0.4087
O ×4 at 0.7500 0.9770 0.3669
O ×4 at 0.7501 0.2120 0.5623
O ×4 at 0.7499 0.1902 0.7229
O ×4 at 0.7499 0.8814 0.7165
O ×4 at 0.7499 0.9223 0.9792
O ×4 at 0.7502 0.0334 0.1430
Volume 138.1 Å³ per formula unit, formation energy -627 kcal/mol

---

Nd5S8
Space group Imm2 (No. 44), 26 atoms in the conventional cell
Cell: a = 8.248 Å, b = 9.200 Å, c = 9.891 Å
Nd ×4 at 0.0000 0.7723 0.6340
Nd ×4 at 0.7608 0.5000 0.8629
Nd ×2 at 0.5000 0.0000 0.8168
S ×4 at 0.5000 0.7009 0.8509
S ×4 at 0.7746 0.0000 0.6469
S ×4 at 0.0000 0.2969 0.8952
S ×4 at 0.1736 0.5000 0.5777
Volume 375.3 Å³ per formula unit, formation energy -619 kcal/mol

---

K3ZrHSO5F5
Space group Cmc2_1 (No. 36), 128 atoms in the conventional cell
Cell: a = 7.667 Å, b = 18.566 Å, c = 13.004 Å
K ×8 at 0.7490 0.0767 0.7127
K ×4 at 0.5000 0.4100 0.4971
K ×8 at 0.7595 0.2221 0.2116
K ×4 at 0.0000 0.4256 0.9295
Zr ×4 at 0.0000 0.1536 0.5065
Zr ×4 at 0.0000 0.3403 0.4153
H ×8 at 0.5974 0.2391 0.5358
S ×4 at 0.0000 0.0700 0.3169
S ×4 at 0.0000 0.4221 0.6094
O ×8 at 0.8479 0.0970 0.3784
O ×4 at 0.0000 0.0084 0.8145
O ×4 at 0.0000 0.1015 0.2147
O ×8 at 0.8481 0.3964 0.5471
O ×4 at 0.5000 0.0006 0.6154
O ×4 at 0.0000 0.3892 0.7111
O ×4 at 0.0000 0.2302 0.0541
O ×4 at 0.0000 0.2818 0.8616
F ×4 at 0.0000 0.2250 0.3764
F ×4 at 0.0000 0.2684 0.5439
F ×4 at 0.0000 0.1668 0.6652
F ×4 at 0.0000 0.0520 0.5601
F ×4 at 0.0000 0.3298 0.2546
F ×4 at 0.0000 0.4431 0.3640
F ×8 at 0.7587 0.3338 0.0376
F ×8 at 0.7543 0.1726 0.8819
Volume 231.4 Å³ per formula unit, formation energy -967 kcal/mol

---

AlZrN2
Space group P4/mmm (No. 123), 4 atoms in the conventional cell
Cell: a = 3.099 Å, c = 4.427 Å
Zr ×1 at 0.5000 0.5000 0.0000
Al ×1 at 0.0000 0.0000 0.5000
N ×1 at 0.5000 0.5000 0.5000
N ×1 at 0.0000 0.0000 0.0000
Volume 42.5 Å³ per formula unit, formation energy -115 kcal/mol

---

Cu7Mn11O24
Space group P-1 (No. 2), 42 atoms in the conventional cell
Cell: a = 5.941 Å, b = 8.169 Å, c = 10.070 Å, α = 113.77 °, β = 105.35 °, γ = 90.26 °
Mn ×2 at 0.1826 0.1694 0.3382
Mn ×1 at 0.0000 0.0000 0.0000
Mn ×1 at 0.5000 0.5000 0.5000
Mn ×2 at 0.6533 0.6663 0.3335
Mn ×1 at 0.5000 0.5000 0.0000
Mn ×2 at 0.6630 0.1629 0.8276
Mn ×2 at 0.1629 0.1646 0.8285
Cu ×2 at 0.9247 0.5436 0.8310
Cu ×2 at 0.5965 0.2082 0.1672
Cu ×1 at 0.0000 0.5000 0.5000
Cu ×2 at 0.2365 0.8691 0.5024
O ×2 at 0.4869 0.7421 0.0158
O ×2 at 0.0213 0.7741 0.0267
O ×2 at 0.8819 0.0781 0.1778
O ×2 at 0.3277 0.0736 0.1776
O ×2 at 0.0523 0.2577 0.5064
O ×2 at 0.4803 0.2628 0.4973
O ×2 at 0.3620 0.5577 0.6600
O ×2 at 0.1898 0.4125 0.3559
O ×2 at 0.3524 0.6107 0.1846
O ×2 at 0.7967 0.5978 0.1706
O ×2 at 0.8145 0.0677 0.6728
O ×2 at 0.6504 0.8956 0.3136
Volume 427.8 Å³ per formula unit, formation energy -1551 kcal/mol

---

CaNdAlO4
Space group I4mm (No. 107), 14 atoms in the conventional cell
Cell: a = 3.661 Å, c = 12.057 Å
Ca ×2 at 0.0000 0.0000 0.3584
Nd ×2 at 0.5000 0.5000 0.1428
Al ×2 at 0.5000 0.5000 0.4919
O ×2 at 0.0000 0.0000 0.1678
O ×2 at 0.5000 0.5000 0.3337
O ×4 at 0.0000 0.5000 0.0026
Volume 80.8 Å³ per formula unit, formation energy -579 kcal/mol

---

Rb3KCdCl6
Space group R-3c (No. 167), 66 atoms in the conventional cell
Cell: a = 12.323 Å, c = 14.952 Å
K ×6 at 0.0000 0.0000 0.2500
Rb ×18 at 0.7079 0.0412 0.4167
Cd ×6 at 0.3333 0.6667 0.6667
Cl ×36 at 0.6397 0.4915 0.4366
Volume 327.7 Å³ per formula unit, formation energy -522 kcal/mol